# Relaxed crystal structures (computed, ±0.05 eV/atom)

### PmAu2Tl
Space group Fm-3m (No. 225), 16 atoms in the conventional cell
Cell: a = 7.023 Å
Pm ×4 at 0.0000 0.0000 0.0000; neighbours 8 Au at 3.04 Å, 6 Tl at 3.51 Å, 12 Pm at 4.97 Å
Tl ×4 at 0.0000 0.0000 0.5000; neighbours 8 Au at 3.04 Å, 6 Pm at 3.51 Å
Au ×8 at 0.2500 0.2500 0.7500; neighbours 4 Tl at 3.04 Å, 4 Pm at 3.04 Å
Volume 86.6 Å³ per formula unit, formation energy -0.576 eV/atom

### YbPmAu2
Space group Fm-3m (No. 225), 16 atoms in the conventional cell
Cell: a = 7.187 Å
Yb ×4 at 0.5000 0.0000 0.5000; neighbours 8 Au at 3.11 Å, 6 Pm at 3.59 Å
Pm ×4 at 0.0000 0.0000 0.5000; neighbours 8 Au at 3.11 Å, 6 Yb at 3.59 Å
Au ×8 at 0.2500 0.7500 0.7500; neighbours 4 Pm at 3.11 Å, 4 Yb at 3.11 Å
Volume 92.8 Å³ per formula unit, formation energy -0.776 eV/atom

### PrAu
Space group Pnma (No. 62), 8 atoms in the conventional cell
Cell: a = 7.339 Å, b = 4.741 Å, c = 5.849 Å
Pr ×4 at 0.1832 0.7500 0.8532; neighbours 7 Au at 3.09–3.14 Å, 10 Pr at 3.86–4.74 Å
Au ×4 at 0.0402 0.7500 0.3505; neighbours 2 Au at 3.00 Å, 7 Pr at 3.09–3.14 Å
Volume 50.9 Å³ per formula unit, formation energy -0.777 eV/atom

### PrAu2
Space group Imma (No. 74), 12 atoms in the conventional cell
Cell: a = 4.697 Å, b = 6.912 Å, c = 8.147 Å
Pr ×4 at 0.0000 0.2500 0.4665; neighbours 12 Au at 3.15–3.35 Å, 6 Pr at 3.50–4.70 Å
Au ×8 at 0.5000 0.9653 0.3350; neighbours 4 Au at 2.73–2.98 Å, 6 Pr at 3.15–3.35 Å
Volume 66.1 Å³ per formula unit, formation energy -0.761 eV/atom